Relaxed crystal structures (calculated, machine-learned potential, ±0.7 kcal/mol per atom)

Li2Mn2OF6
Space group Cc (No. 9), 44 atoms in the conventional cell
Cell: a = 6.479 Å, b = 7.873 Å, c = 10.852 Å, β = 107.08 °
Li ×4 at 0.7412 0.1702 0.2913; neighbours 4 F at 1.83–2.06 Å
Li ×4 at 0.6935 0.8008 0.1985; neighbours 4 F at 1.84–2.17 Å, 1 O at 1.97 Å
Mn ×4 at 0.7479 0.8335 0.4991; neighbours 1 O at 1.81 Å, 5 F at 1.87–2.14 Å
Mn ×4 at 0.3692 0.0481 0.0607; neighbours 1 O at 1.82 Å, 5 F at 1.89–2.24 Å
O ×4 at 0.6520 0.9978 0.0818; neighbours 2 Mn at 1.81 Å, 1 Li at 1.97 Å
F ×4 at 0.7254 0.9417 0.3424; neighbours 1 Mn at 1.87 Å, 2 Li at 1.88–1.89 Å
F ×4 at 0.2795 0.1200 0.4219; neighbours 2 Mn at 1.92–1.96 Å
F ×4 at 0.4494 0.1945 0.2056; neighbours 2 Li at 1.84–1.86 Å, 1 Mn at 1.89 Å
F ×4 at 0.3443 0.7999 0.1557; neighbours 2 Mn at 1.94–2.24 Å, 2 Li at 2.06–2.17 Å
F ×4 at 0.4125 0.7715 0.4375; neighbours 1 Li at 1.83 Å, 2 Mn at 2.03–2.13 Å
F ×4 at 0.5850 0.6088 0.0554; neighbours 2 Mn at 1.89–2.14 Å, 1 Li at 2.13 Å
Volume 132.3 Å³ per formula unit, formation energy -697 kcal/mol

Rb4Sb2O5
Space group Amm2 (No. 38), 22 atoms in the conventional cell
Cell: a = 6.551 Å, b = 3.934 Å, c = 19.198 Å
Rb ×2 at 0.5000 0.5000 0.5929; neighbours 5 O at 2.81–2.90 Å
Rb ×2 at 0.0000 0.0000 0.9081; neighbours 6 O at 2.91–3.36 Å
Rb ×2 at 0.5000 0.0000 0.7617; neighbours 7 O at 2.80–3.55 Å
Rb ×2 at 0.0000 0.5000 0.7392; neighbours 6 O at 2.77–2.98 Å
Sb ×2 at 0.5000 0.5000 0.9117; neighbours 4 O at 1.91–2.08 Å
Sb ×2 at 0.0000 0.0000 0.5861; neighbours 2 O at 1.91 Å
O ×4 at 0.7234 0.5000 0.8481; neighbours 1 Sb at 1.91 Å, 5 Rb at 2.77–2.96 Å
O ×4 at 0.7779 0.0000 0.6508; neighbours 1 Sb at 1.91 Å, 5 Rb at 2.80–2.98 Å
O ×2 at 0.5000 0.0000 0.9464; neighbours 2 Sb at 2.08 Å, 4 Rb at 2.81–3.55 Å
Volume 247.3 Å³ per formula unit, formation energy -400 kcal/mol

MgGeO3
Space group C2/c (No. 15), 40 atoms in the conventional cell
Cell: a = 9.560 Å, b = 8.894 Å, c = 5.139 Å, β = 100.86 °
Mg ×4 at 0.0000 0.0923 0.7500; neighbours 6 O at 2.03–2.12 Å
Mg ×4 at 0.0000 0.7312 0.7500; neighbours 6 O at 2.01–2.20 Å
Ge ×8 at 0.1995 0.4054 0.7894; neighbours 4 O at 1.70–1.80 Å
O ×8 at 0.1387 0.5694 0.5969; neighbours 2 Ge at 1.80 Å, 1 Mg at 2.20 Å
O ×8 at 0.1175 0.7438 0.1183; neighbours 1 Ge at 1.70 Å, 2 Mg at 2.01–2.03 Å
O ×8 at 0.3838 0.4097 0.8689; neighbours 1 Ge at 1.73 Å, 3 Mg at 2.06–2.12 Å
Volume 53.6 Å³ per formula unit, formation energy -291 kcal/mol